Relaxed crystal structures (computed, from a machine-learned potential, ±3 kJ/mol per atom)

### BaCuRu5O11
Space group P6_3mc (No. 186), 36 atoms in the conventional cell
Cell: a = 5.793 Å, c = 13.817 Å
Ba ×2 at 0.6667 0.3333 0.2555
Cu ×2 at 0.6667 0.3333 0.7336
Ru ×2 at 0.0000 0.0000 0.6574
Ru ×2 at 0.0000 0.0000 0.3485
Ru ×6 at 0.0230 0.5115 0.4977
O ×6 at 0.2977 0.1489 0.7510
O ×2 at 0.6667 0.3333 0.5676
O ×2 at 0.3333 0.6667 0.4075
O ×6 at 0.3456 0.1728 0.0875
O ×6 at 0.6641 0.8320 0.9238
Volume 200.8 Å³ per formula unit, formation energy -2179 kJ/mol

### Ba3CuRu2O9
Space group Cmcm (No. 63), 60 atoms in the conventional cell
Cell: a = 5.642 Å, b = 10.142 Å, c = 14.111 Å
Ba ×8 at 0.0000 0.3237 0.0916
Ba ×4 at 0.0000 0.0166 0.7500
Cu ×4 at 0.5000 0.5000 0.0000
Ru ×8 at 0.0000 0.3504 0.8466
O ×16 at 0.2519 0.4303 0.9152
O ×8 at 0.5000 0.3063 0.0840
O ×4 at 0.0000 0.4987 0.2500
O ×8 at 0.7286 0.2236 0.2500
Volume 201.9 Å³ per formula unit, formation energy -2818 kJ/mol

### Ba20CuY10Ru9O60
Space group P2/m (No. 10), 200 atoms in the conventional cell
Cell: a = 10.174 Å, b = 5.859 Å, c = 48.010 Å, β = 93.83 °
Ba: neighbours 12 O at 2.81–3.04 Å
Y: neighbours 6 O at 2.13–2.25 Å
Cu: neighbours 6 O at 1.90–2.03 Å
Ru: neighbours 6 O at 1.92–1.96 Å
O: neighbours 0 to 1 Ru at 1.92–1.96 Å, 1 Y at 2.13–2.25 Å, 4 Ba at 2.81–3.04 Å, 0 to 1 Cu at 1.90–2.03 Å
Volume 1427.7 Å³ per formula unit, formation energy -26050 kJ/mol